Relaxed crystal structures (calculated, ±5 kJ/mol per atom)

### MgSc3
Space group P-6m2 (No. 187), 4 atoms in the conventional cell
Cell: a = 3.271 Å, c = 10.604 Å
Mg ×1 at 0.0000 0.0000 0.5000
Sc ×2 at 0.3333 0.6667 0.7556
Sc ×1 at 0.0000 0.0000 0.0000
Volume 98.3 Å³ per formula unit, formation energy 12 kJ/mol
Same arrangement of atoms: Tc3Pt, Ag3Sb, Lu3Th

---

### Mg5Sc
Space group P-62m (No. 189), 6 atoms in the conventional cell
Cell: a = 5.577 Å, c = 5.118 Å
Mg ×3 at 0.0000 0.6599 0.0000
Mg ×2 at 0.3333 0.6667 0.5000
Sc ×1 at 0.0000 0.0000 0.5000
Volume 137.9 Å³ per formula unit, formation energy 9 kJ/mol
Same arrangement of atoms: Mg5Sb, Mg5Hg

---

### Mg5Sc
Space group Cm (No. 8), 12 atoms in the conventional cell
Cell: a = 11.890 Å, b = 3.201 Å, c = 7.535 Å, β = 105.09 °
Mg ×2 at 0.0014 0.0000 0.0033
Mg ×2 at 0.2216 0.5000 0.9436
Mg ×2 at 0.3352 0.0000 0.6658
Mg ×2 at 0.0563 0.0000 0.6126
Mg ×2 at 0.1653 0.5000 0.3343
Sc ×2 at 0.3871 0.0000 0.2737
Volume 138.5 Å³ per formula unit, formation energy 3 kJ/mol

---

### Mg2Sc
Space group C2/m (No. 12), 12 atoms in the conventional cell
Cell: a = 11.954 Å, b = 3.200 Å, c = 7.543 Å, β = 105.33 °
Mg ×4 at 0.3042 0.5000 0.3601
Mg ×4 at 0.1414 0.0000 0.0324
Sc ×4 at 0.0227 0.5000 0.3019
Volume 69.6 Å³ per formula unit, formation energy -2 kJ/mol

---

### MgSc2Se4
Space group Fd-3m (No. 227), 56 atoms in the conventional cell, origin choice 2
Cell: a = 11.098 Å
Mg ×8 at 0.6250 0.6250 0.6250
Sc ×16 at 0.5000 0.2500 0.7500
Se ×32 at 0.7574 0.9926 0.9926
Volume 170.9 Å³ per formula unit, formation energy -1248 kJ/mol
Same arrangement of atoms: MgPm2Se4, Zn2SiO4, ZnMn2S4, LiZr2O4

---

### MgSc2Se4
Space group Pnma (No. 62), 28 atoms in the conventional cell
Cell: a = 13.294 Å, b = 7.704 Å, c = 6.561 Å
Mg ×4 at 0.5965 0.7500 0.9165
Sc ×4 at 0.5000 0.5000 0.5000
Sc ×4 at 0.7362 0.2500 0.0003
Se ×8 at 0.6723 0.4945 0.7252
Se ×4 at 0.5774 0.2500 0.2516
Se ×4 at 0.5891 0.7500 0.2944
Volume 168.0 Å³ per formula unit, formation energy -1210 kJ/mol